Lowest-energy products of mixtures of solids, 0 K (calculated)

FeF3 + ThF4: no products of lower energy found

MgBr2 + CaBr2: no products of lower energy found

CCl3 + Er → C + ErCl3
Formation energies (eV): CCl3 -1.145; Er 0.000; C 0.000; ErCl3 -10.051.
ΔE = 1×(0.000) + 1×(-10.051) − 1×(-1.145) − 1×(0.000) ≈ -8.91 ± 0.1 eV